# Reactions of solids, 0 K (calculated, machine-learned potential)

2 MnF4 + LiF ⟶ LiMn2F9   -0.58 ± 0.09 eV
3 SiO2 + 2 Cs2O ⟶ Cs4Si3O8   -6.11 ± 0.2 eV
Ga2O3 + 3 Pr2O3 ⟶ 2 Pr3GaO6   -1.02 ± 0.3 eV